# Relaxed crystal structures (calculated, ±6 kJ/mol per atom)

### TmCr2Fe10
Space group Immm (No. 71), 26 atoms in the conventional cell
Cell: a = 4.708 Å, b = 8.347 Å, c = 8.428 Å
Tm ×2 at 0.0000 0.0000 0.5000; neighbours 18 Fe at 2.97–3.19 Å, 2 Cr at 3.10 Å, 2 Tm at 4.71 Å
Cr ×4 at 0.5000 0.5000 0.3681; neighbours 1 Cr at 2.22 Å, 12 Fe at 2.59–2.86 Å, 1 Tm at 3.10 Å
Fe ×4 at 0.5000 0.2169 0.5000; neighbours 8 Fe at 2.43–2.65 Å, 2 Cr at 2.61 Å, 2 Tm at 2.97 Å
Fe ×4 at 0.0000 0.5000 0.7710; neighbours 8 Fe at 2.40–2.65 Å, 2 Cr at 2.63 Å, 2 Tm at 3.04 Å
Fe ×8 at 0.7500 0.2500 0.7500; neighbours 8 Fe at 2.35–2.57 Å, 2 Cr at 2.59 Å, 2 Tm at 3.19 Å
Fe ×4 at 0.0000 0.6430 0.5000; neighbours 9 Fe at 2.39–2.63 Å, 4 Cr at 2.86 Å, 1 Tm at 2.98 Å
Volume 165.6 Å³ per formula unit, formation energy 63 kJ/mol

---

### UCrFe
Space group Imma (No. 74), 12 atoms in the conventional cell
Cell: a = 4.487 Å, b = 5.303 Å, c = 7.481 Å
U ×4 at 0.0000 0.2500 0.3630; neighbours 6 Fe at 2.80–3.02 Å, 6 U at 2.81–4.49 Å, 6 Cr at 3.00–3.10 Å
Cr ×4 at 0.2500 0.2500 0.7500; neighbours 2 Cr at 2.24 Å, 4 Fe at 2.55 Å, 6 U at 3.00–3.10 Å
Fe ×4 at 0.5000 0.5000 0.5000; neighbours 4 Cr at 2.55 Å, 2 Fe at 2.65 Å, 6 U at 2.80–3.02 Å
Volume 44.5 Å³ per formula unit, formation energy 16 kJ/mol

---

# Relaxed crystal structures (±5 kJ/mol per atom)

V2CrFe
Space group Fm-3m (No. 225), 16 atoms in the conventional cell
Cell: a = 5.793 Å
V ×8 at 0.2500 0.7500 0.2500; neighbours 4 Fe at 2.51 Å, 4 Cr at 2.51 Å, 6 V at 2.90 Å
Cr ×4 at 0.5000 0.5000 0.5000; neighbours 8 V at 2.51 Å, 6 Fe at 2.90 Å
Fe ×4 at 0.0000 0.0000 0.0000; neighbours 8 V at 2.51 Å, 6 Cr at 2.90 Å
Volume 48.6 Å³ per formula unit, formation energy -39 kJ/mol
Same arrangement of atoms: Ta2MoRu, MgRu2Sb, Sc2PtCu, Ti2MnOs

VCrFe2
Space group Cmm2 (No. 35), 8 atoms in the conventional cell
Cell: a = 2.914 Å, b = 4.030 Å, c = 8.141 Å
V ×2 at 0.0000 0.5000 0.2520; neighbours 6 V at 2.49–2.91 Å, 4 Fe at 2.52–2.88 Å, 4 Cr at 2.55–2.91 Å
Cr ×2 at 0.5000 0.5000 0.9945; neighbours 4 Fe at 2.48–2.84 Å, 6 Cr at 2.49–2.91 Å, 4 V at 2.55–2.91 Å
Fe ×2 at 0.0000 0.0000 0.5051; neighbours 10 Fe at 2.46–2.91 Å, 4 V at 2.52–2.88 Å
Fe ×2 at 0.0000 0.5000 0.7483; neighbours 10 Fe at 2.46–2.91 Å, 4 Cr at 2.48–2.84 Å
Volume 47.8 Å³ per formula unit, formation energy 4 kJ/mol